# Relaxed crystal structures (computed, ±3 kJ/mol per atom)

### Li4SbS4
Space group Cmcm (No. 63), 36 atoms in the conventional cell
Cell: a = 10.527 Å, b = 8.709 Å, c = 7.708 Å
Li ×8 at 0.8500 0.5000 0.5000
Li ×8 at 0.6544 0.7240 0.2500
Sb ×4 at 0.5000 0.3730 0.2500
S ×8 at 0.7282 0.5368 0.7500
S ×8 at 0.5000 0.2159 0.9930
Volume 176.7 Å³ per formula unit, formation energy −888 kJ/mol

### Li3SbS3
Space group R3m (No. 160), 21 atoms in the conventional cell
Cell: a = 10.520 Å, c = 4.226 Å
Li ×9 at 0.9571 0.4786 0.0275
Sb ×3 at 0.3333 0.6667 0.7980
S ×9 at 0.7649 0.8824 0.8621
Volume 135.0 Å³ per formula unit, formation energy −727 kJ/mol

### Li5SbS4
Space group Pbca (No. 61), 80 atoms in the conventional cell
Cell: a = 10.847 Å, b = 11.612 Å, c = 11.847 Å
Li ×8 at 0.1259 0.5798 0.1387
Li ×8 at 0.1019 0.1476 0.8476
Li ×8 at 0.1464 0.8390 0.4050
Li ×8 at 0.1494 0.8487 0.1261
Li ×8 at 0.1489 0.0949 0.3977
Sb ×8 at 0.0660 0.1314 0.1433
S ×8 at 0.9942 0.2188 0.4591
S ×8 at 0.0359 0.9576 0.2736
S ×8 at 0.1973 0.0276 0.0057
S ×8 at 0.2422 0.2145 0.2501
Volume 186.5 Å³ per formula unit, formation energy −1123 kJ/mol

# Relaxed crystal structures (±0.7 kcal/mol per atom)

### Li3SbS4
Space group I-42m (No. 121), 16 atoms in the conventional cell
Cell: a = 5.585 Å, c = 10.849 Å
Li ×2 at 0.0000 0.0000 0.5000; neighbours 4 S at 2.46 Å
Li ×4 at 0.5000 0.0000 0.7500; neighbours 4 S at 2.39 Å
Sb ×2 at 0.0000 0.0000 0.0000; neighbours 4 S at 2.33 Å
S ×8 at 0.2401 0.7599 0.8746; neighbours 1 Sb at 2.33 Å, 3 Li at 2.39–2.46 Å
Volume 169.2 Å³ per formula unit, formation energy -186 kcal/mol

---

### Li5SbS4
Space group Cmc2_1 (No. 36), 40 atoms in the conventional cell
Cell: a = 7.483 Å, b = 12.317 Å, c = 7.779 Å
Li ×8 at 0.6825 0.9351 0.6927; neighbours 4 S at 2.43–2.63 Å
Li ×8 at 0.7905 0.8700 0.9851; neighbours 4 S at 2.41–2.59 Å
Li ×4 at 0.0000 0.3669 0.2823; neighbours 4 S at 2.39–2.75 Å
Sb ×4 at 0.0000 0.1648 0.9085; neighbours 3 S at 2.42–2.44 Å
S ×8 at 0.7608 0.7583 0.2377; neighbours 4 Li at 2.39–2.52 Å, 1 Sb at 2.42 Å
S ×4 at 0.0000 0.4766 0.9745; neighbours 8 Li at 2.43–2.75 Å
S ×4 at 0.0000 0.0179 0.2880; neighbours 1 Sb at 2.44 Å, 4 Li at 2.56–2.59 Å
Volume 179.2 Å³ per formula unit, formation energy -275 kcal/mol

---

### Li3Sb11S18
Space group P1 (No. 1), 32 atoms in the conventional cell
Cell: a = 6.678 Å, b = 8.144 Å, c = 15.266 Å, α = 74.61 °, β = 79.21 °, γ = 71.81 °
Li ×1 at 0.0014 0.6887 0.5040; neighbours 4 S at 2.41–2.61 Å
Li ×1 at 0.8831 0.6211 0.8062; neighbours 5 S at 2.52–2.87 Å
Li ×1 at 0.0149 0.2506 0.5029; neighbours 6 S at 2.43–2.78 Å
Sb ×1 at 0.2964 0.1918 0.9296; neighbours 3 S at 2.45–2.56 Å
Sb ×1 at 0.1266 0.9020 0.1947; neighbours 3 S at 2.46–2.54 Å
Sb ×1 at 0.5407 0.5496 0.6253; neighbours 3 S at 2.47–2.54 Å
Sb ×1 at 0.4543 0.9489 0.3758; neighbours 3 S at 2.48–2.54 Å
Sb ×1 at 0.2888 0.7316 0.9188; neighbours 3 S at 2.46–2.52 Å
Sb ×1 at 0.6928 0.3369 0.0365; neighbours 4 S at 2.42–2.82 Å
Sb ×1 at 0.1171 0.3696 0.1887; neighbours 3 S at 2.46–2.49 Å
Sb ×1 at 0.5119 0.0332 0.6121; neighbours 3 S at 2.47–2.59 Å
Sb ×1 at 0.5125 0.4149 0.3996; neighbours 3 S at 2.41–2.59 Å
Sb ×1 at 0.8913 0.1363 0.8083; neighbours 3 S at 2.46–2.50 Å
Sb ×1 at 0.7097 0.7689 0.0813; neighbours 4 S at 2.44–2.83 Å
S ×1 at 0.0209 0.0413 0.9974; neighbours 2 Sb at 2.45–2.82 Å
S ×1 at 0.1513 0.3133 0.7795; neighbours 2 Sb at 2.49 Å, 1 Li at 2.67 Å
S ×1 at 0.5733 0.4820 0.8681; neighbours 2 Sb at 2.49–2.68 Å, 1 Li at 2.57 Å
S ×1 at 0.2000 0.7930 0.3588; neighbours 1 Li at 2.45 Å, 2 Sb at 2.50 Å
S ×1 at 0.7116 0.5724 0.4663; neighbours 2 Sb at 2.47–2.59 Å, 2 Li at 2.61–2.76 Å
S ×1 at 0.9626 0.4942 0.9943; neighbours 2 Sb at 2.42–2.83 Å, 1 Li at 2.87 Å
S ×1 at 0.1320 0.8550 0.7691; neighbours 2 Sb at 2.50–2.52 Å, 1 Li at 2.79 Å
S ×1 at 0.2830 0.9274 0.5360; neighbours 2 Sb at 2.48–2.54 Å, 1 Li at 2.66 Å
S ×1 at 0.7806 0.7221 0.6456; neighbours 2 Li at 2.41–2.52 Å, 2 Sb at 2.54–2.59 Å
S ×1 at 0.4366 0.0214 0.1511; neighbours 2 Sb at 2.46–2.60 Å
S ×1 at 0.5419 0.9103 0.8831; neighbours 2 Sb at 2.46–2.56 Å
S ×1 at 0.2085 0.2616 0.3485; neighbours 1 Li at 2.46 Å, 2 Sb at 2.49–2.54 Å
S ×1 at 0.7291 0.1001 0.4646; neighbours 2 Sb at 2.47–2.55 Å, 1 Li at 2.78 Å
S ×1 at 0.8597 0.1925 0.2172; neighbours 2 Sb at 2.48–2.54 Å
S ×1 at 0.2720 0.4028 0.5390; neighbours 1 Sb at 2.41 Å, 2 Li at 2.46–2.61 Å
S ×1 at 0.8002 0.2425 0.6505; neighbours 1 Li at 2.43 Å, 2 Sb at 2.46–2.54 Å
S ×1 at 0.4512 0.5994 0.1120; neighbours 2 Sb at 2.44–2.64 Å
S ×1 at 0.8440 0.6245 0.2350; neighbours 2 Sb at 2.46–2.52 Å
Volume 755.6 Å³ per formula unit, formation energy -356 kcal/mol

---

### Li5SbS
Space group C2/c (No. 15), 28 atoms in the conventional cell
Cell: a = 4.797 Å, b = 16.545 Å, c = 6.143 Å, β = 91.69 °
Li ×8 at 0.2154 0.0387 0.0906; neighbours 2 S at 2.36–2.38 Å, 1 Sb at 2.70 Å
Li ×8 at 0.5073 0.3091 0.9949; neighbours 1 S at 2.49 Å, 3 Sb at 2.82–2.87 Å
Li ×4 at 0.5000 0.1365 0.7500; neighbours 2 S at 2.61 Å, 2 Sb at 3.11 Å
Sb ×4 at 0.5000 0.1675 0.2500; neighbours 10 Li at 2.70–3.11 Å
S ×4 at 0.5000 0.4258 0.2500; neighbours 8 Li at 2.36–2.61 Å
Volume 121.8 Å³ per formula unit, formation energy -163 kcal/mol